Mixtures of solids and their lowest-energy products at 0 K (calculated, from a machine-learned potential)

9 Np2S5 + 17 Rh → 6 Np3S5 + Rh17S15
Formation energies (kcal/mol): Np2S5 -251.8; Rh 0.0; Np3S5 -368.0; Rh17S15 -363.2.
ΔE = 6×(-368.0) + 1×(-363.2) − 9×(-251.8) − 17×(0.0) ≈ -305 ± 80 kcal/mol

3 HgTe + 2 Er → 3 Hg + Er2Te3
Formation energies (kcal/mol): HgTe -9.4; Er 0.0; Hg 0.0; Er2Te3 -190.4.
ΔE = 3×(0.0) + 1×(-190.4) − 3×(-9.4) − 2×(0.0) ≈ -162 ± 7 kcal/mol

8 CrO3 + 4 TcO2 → Cr5O12 + 3 CrO2 + 2 Tc2O7
Formation energies (kcal/mol): CrO3 -140.2; TcO2 -107.2; Cr5O12 -709.5; CrO2 -140.2; Tc2O7 -253.2.
ΔE = 1×(-709.5) + 3×(-140.2) + 2×(-253.2) − 8×(-140.2) − 4×(-107.2) ≈ -86 ± 15 kcal/mol

Gd2O3 + Ni: no products of lower energy found

PuF4 + SmF3: no products of lower energy found

MoS2 + Er2S3: no products of lower energy found

* * *

EuS + PdS: no products of lower energy found
Al2S3 + ThS2: no products of lower energy found
Ag2O + MoO3 ⟶ Ag2MoO4   -0.57 ± 0.12 eV
ThO2 + Np: no products of lower energy found
3 PtTe2 + 4 Ti ⟶ TiPt3 + 3 TiTe2   -7.07 ± 0.5 eV
Yb2Se3 + Ho2Se3: no products of lower energy found

* * *

Lu2O3 + IrO2: no products of lower energy found

Ho2S3 + Rh2S3: no products of lower energy found

* * *

SiCl4 + PCl5: no products of lower energy found
SrTe + CaTe: no products of lower energy found
HfS2 + MoS2: no products of lower energy found
PCl5 + 5 Na ⟶ P + 5 NaCl   -16.86 ± 0.2 eV

* * *

NdCl3 + HgCl2: no products of lower energy found

AsF3 + TiF4: no products of lower energy found

* * *

P2S3 + 2 Er → 2 P + Er2S3   -10.92 ± 0.2 eV
2 PbI2 + Th → 2 Pb + ThI4   -3.32 ± 0.14 eV